Relaxed crystal structures (calculated, machine-learned potential, ±3 kJ/mol per atom)

AsS
Space group P2_1/c (No. 14), 32 atoms in the conventional cell
Cell: a = 6.522 Å, b = 13.525 Å, c = 9.593 Å, β = 113.41 °
As ×4 at 0.6439 0.9802 0.3826; neighbours 2 S at 2.24 Å, 1 As at 2.56 Å
As ×4 at 0.4382 0.1392 0.0724; neighbours 2 S at 2.24 Å, 1 As at 2.56 Å
As ×4 at 0.8644 0.1257 0.1770; neighbours 2 S at 2.24 Å, 1 As at 2.56 Å
As ×4 at 0.6782 0.1622 0.4634; neighbours 2 S at 2.24 Å, 1 As at 2.56 Å
S ×4 at 0.3569 0.9946 0.1550; neighbours 2 As at 2.25 Å
S ×4 at 0.9058 0.9754 0.2865; neighbours 2 As at 2.24 Å
S ×4 at 0.4048 0.2281 0.2598; neighbours 2 As at 2.24 Å
S ×4 at 0.9535 0.2098 0.3948; neighbours 2 As at 2.24 Å
Volume 48.5 Å³ per formula unit, formation energy -33 kJ/mol

As2S
Space group Cm (No. 8), 12 atoms in the conventional cell
Cell: a = 9.200 Å, b = 6.536 Å, c = 5.931 Å, β = 129.88 °
As ×2 at 0.7610 0.0000 0.7204; neighbours 1 S at 2.28 Å, 2 As at 2.50 Å
As ×2 at 0.2853 0.0000 0.1493; neighbours 1 S at 2.31 Å, 2 As at 2.51 Å
As ×4 at 0.4806 0.7382 0.1392; neighbours 1 S at 2.30 Å, 2 As at 2.50 Å
S ×2 at 0.9878 0.5000 0.6555; neighbours 2 As at 2.28–2.31 Å
S ×2 at 0.5044 0.5000 0.4465; neighbours 2 As at 2.30 Å
Volume 68.4 Å³ per formula unit, formation energy 4 kJ/mol


Relaxed crystal structures (±0.03 eV per atom)

Sb2AsS2
Space group C2/m (No. 12), 20 atoms in the conventional cell
Cell: a = 10.704 Å, b = 3.931 Å, c = 12.302 Å, β = 114.54 °
Sb ×4 at 0.7228 0.0000 0.6721; neighbours 1 S at 2.50 Å, 2 As at 2.69 Å
Sb ×4 at 0.5862 0.5000 0.8983; neighbours 5 S at 2.44–2.81 Å
As ×4 at 0.3818 0.5000 0.4895; neighbours 1 As at 2.44 Å, 2 Sb at 2.69 Å
S ×4 at 0.8237 0.5000 0.9218; neighbours 3 Sb at 2.44–2.81 Å
S ×4 at 0.4712 0.0000 0.2649; neighbours 3 Sb at 2.50–2.69 Å
Volume 117.7 Å³ per formula unit, formation energy -1.08 eV per formula unit

---

Sb3AsS6
Space group Pmc2_1 (No. 26), 20 atoms in the conventional cell
Cell: a = 3.741 Å, b = 10.983 Å, c = 11.314 Å
Sb ×2 at 0.5000 0.0813 0.4659; neighbours 3 S at 2.51–2.53 Å
Sb ×2 at 0.5000 0.7132 0.6469; neighbours 5 S at 2.45–2.76 Å
Sb ×2 at 0.0000 0.7767 0.3498; neighbours 5 S at 2.46–2.82 Å
As ×2 at 0.0000 0.4292 0.5463; neighbours 3 S at 2.27–2.41 Å
S ×2 at 0.0000 0.8681 0.5486; neighbours 3 Sb at 2.46–2.76 Å
S ×2 at 0.5000 0.6155 0.4520; neighbours 3 Sb at 2.45–2.82 Å
S ×2 at 0.5000 0.3141 0.6203; neighbours 2 As at 2.41 Å
S ×2 at 0.0000 0.1963 0.3690; neighbours 2 Sb at 2.51 Å
S ×2 at 0.0000 0.5494 0.7097; neighbours 1 As at 2.27 Å, 2 Sb at 2.69 Å
S ×2 at 0.5000 0.9375 0.2915; neighbours 3 Sb at 2.53–2.66 Å
Volume 232.4 Å³ per formula unit, formation energy -2.53 eV per formula unit

---

As2SeS2
Space group P2_1/c (No. 14), 20 atoms in the conventional cell
Cell: a = 4.472 Å, b = 9.320 Å, c = 11.799 Å, β = 107.89 °
As ×4 at 0.0524 0.8741 0.2778; neighbours 2 S at 2.26–2.30 Å, 1 Se at 2.44 Å
As ×4 at 0.7110 0.6729 0.0148; neighbours 2 S at 2.26–2.28 Å, 1 Se at 2.43 Å
Se ×4 at 0.1843 0.5847 0.1622; neighbours 2 As at 2.43 Å
S ×4 at 0.9418 0.7027 0.3996; neighbours 2 As at 2.26–2.30 Å
S ×4 at 0.6250 0.8704 0.1151; neighbours 2 As at 2.26–2.28 Å
Volume 117.0 Å³ per formula unit, formation energy -0.81 eV per formula unit

---

SmAsS
Space group P2_1/m (No. 11), 6 atoms in the conventional cell
Cell: a = 3.899 Å, b = 3.841 Å, c = 8.499 Å, β = 90.82 °
Sm ×2 at 0.2401 0.7500 0.7917; neighbours 5 S at 2.81–2.86 Å, 4 As at 3.08–3.18 Å
As ×2 at 0.2880 0.2500 0.4965; neighbours 2 As at 2.53 Å, 4 Sm at 3.08–3.18 Å
S ×2 at 0.2549 0.7500 0.1284; neighbours 5 Sm at 2.81–2.86 Å
Volume 63.6 Å³ per formula unit, formation energy -5.46 eV per formula unit